# Relaxed crystal structures (computed, from a machine-learned potential, ±3 kJ/mol per atom)

Li3MnCPO7
Space group P2_1/m (No. 11), 26 atoms in the conventional cell
Cell: a = 4.906 Å, b = 6.446 Å, c = 8.509 Å, β = 96.60 °
Li ×4 at 0.7710 0.0215 0.2347
Li ×2 at 0.6923 0.7500 0.6024
Mn ×2 at 0.7219 0.2500 0.8411
P ×2 at 0.7608 0.7500 0.9047
C ×2 at 0.8383 0.2500 0.5399
O ×2 at 0.9773 0.7500 0.3382
O ×2 at 0.5873 0.2500 0.5641
O ×2 at 0.3275 0.2500 0.9299
O ×4 at 0.3510 0.4356 0.1969
O ×2 at 0.0782 0.7500 0.9207
O ×2 at 0.9106 0.2500 0.3993
Volume 133.7 Å³ per formula unit, formation energy -2923 kJ/mol

LiMnCPO7
Space group P2_1/c (No. 14), 44 atoms in the conventional cell
Cell: a = 8.395 Å, b = 6.070 Å, c = 10.022 Å, β = 93.86 °
Li ×4 at 0.7863 0.4929 0.6102
Mn ×4 at 0.6631 0.2491 0.8970
P ×4 at 0.5697 0.7555 0.8636
C ×4 at 0.9356 0.2498 0.8597
O ×4 at 0.8753 0.2409 0.9780
O ×4 at 0.9258 0.7254 0.6632
O ×4 at 0.8166 0.2852 0.7685
O ×4 at 0.6924 0.9403 0.8913
O ×4 at 0.6513 0.5500 0.9217
O ×4 at 0.5836 0.3057 0.5675
O ×4 at 0.5285 0.7328 0.7126
Volume 127.4 Å³ per formula unit, formation energy -2148 kJ/mol

Li3Mn2C2P2O14
Space group P1 (No. 1), 23 atoms in the conventional cell
Cell: a = 4.961 Å, b = 6.111 Å, c = 8.375 Å, α = 93.68 °, β = 95.10 °, γ = 93.35 °
Li ×1 at 0.2764 0.9393 0.7397
Li ×1 at 0.7531 0.4112 0.2734
Li ×1 at 0.2163 0.2532 0.0934
Mn ×1 at 0.8237 0.2647 0.6689
Mn ×1 at 0.2006 0.7505 0.3296
P ×1 at 0.7392 0.7466 0.5736
P ×1 at 0.2797 0.2604 0.4226
C ×1 at 0.6932 0.2428 0.9454
C ×1 at 0.2868 0.7626 0.0607
O ×1 at 0.9472 0.2649 0.9312
O ×1 at 0.3328 0.7827 0.9226
O ×1 at 0.5411 0.2015 0.8087
O ×1 at 0.8912 0.9563 0.6535
O ×1 at 0.7682 0.5699 0.6916
O ×1 at 0.1579 0.3129 0.5781
O ×1 at 0.4349 0.7871 0.5314
O ×1 at 0.5846 0.2556 0.4450
O ×1 at 0.8628 0.6828 0.4163
O ×1 at 0.1461 0.0502 0.3286
O ×1 at 0.2033 0.4340 0.2990
O ×1 at 0.4708 0.7741 0.1859
O ×1 at 0.5892 0.2636 0.0765
O ×1 at 0.0454 0.7308 0.1136
Volume 251.8 Å³ per formula unit, formation energy -4709 kJ/mol

Li2MnCPO7
Space group P2_1/m (No. 11), 24 atoms in the conventional cell
Cell: a = 5.039 Å, b = 6.170 Å, c = 8.416 Å, β = 91.94 °
Li ×4 at 0.2832 0.9805 0.7113
Mn ×2 at 0.2751 0.2500 0.1501
P ×2 at 0.2040 0.7500 0.0703
C ×2 at 0.2184 0.2500 0.4461
O ×2 at 0.0058 0.2500 0.3580
O ×2 at 0.4391 0.2500 0.3662
O ×2 at 0.6892 0.2500 0.0971
O ×2 at 0.8966 0.7500 0.0553
O ×2 at 0.2260 0.2500 0.5949
O ×4 at 0.6987 0.0544 0.8331
Volume 130.7 Å³ per formula unit, formation energy -2572 kJ/mol

Li3Mn2C2P2O14
Space group P1 (No. 1), 46 atoms in the conventional cell
Cell: a = 7.649 Å, b = 8.270 Å, c = 9.363 Å, α = 112.29 °, β = 99.75 °, γ = 104.41 °
Li ×1 at 0.2226 0.2907 0.2516
Li ×1 at 0.5589 0.9756 0.2701
Li ×1 at 0.7051 0.6580 0.1666
Li ×1 at 0.4202 0.0201 0.7218
Li ×1 at 0.8075 0.8163 0.8137
Li ×1 at 0.9416 0.4635 0.7761
Mn ×1 at 0.7051 0.4400 0.3408
Mn ×1 at 0.1995 0.9378 0.3338
Mn ×1 at 0.8051 0.0661 0.6705
Mn ×1 at 0.2972 0.5616 0.6556
P ×1 at 0.9408 0.2118 0.4245
P ×1 at 0.4628 0.7051 0.4231
P ×1 at 0.0576 0.7883 0.5724
P ×1 at 0.5446 0.3078 0.5766
C ×1 at 0.5123 0.2653 0.0693
C ×1 at 0.0230 0.7775 0.0617
C ×1 at 0.9890 0.2330 0.9435
C ×1 at 0.4782 0.7165 0.9287
O ×1 at 0.1909 0.9004 0.1165
O ×1 at 0.6824 0.3922 0.1191
O ×1 at 0.0932 0.3130 0.0804
O ×1 at 0.4631 0.2645 0.1982
O ×1 at 0.5786 0.7888 0.0702
O ×1 at 0.9643 0.7511 0.1771
O ×1 at 0.0791 0.1502 0.3394
O ×1 at 0.6148 0.6370 0.3515
O ×1 at 0.3578 0.7546 0.3044
O ×1 at 0.7877 0.2368 0.3108
O ×1 at 0.4479 0.1270 0.4201
O ×1 at 0.3375 0.5487 0.4529
O ×1 at 0.8277 0.0618 0.4654
O ×1 at 0.9527 0.6072 0.4175
O ×1 at 0.0423 0.3965 0.5807
O ×1 at 0.1741 0.9387 0.5330
O ×1 at 0.6674 0.4582 0.5394
O ×1 at 0.5593 0.8764 0.5883
O ×1 at 0.2109 0.7613 0.6843
O ×1 at 0.3903 0.3717 0.6423
O ×1 at 0.6695 0.2771 0.7008
O ×1 at 0.9270 0.8586 0.6628
O ×1 at 0.0202 0.2744 0.8242
O ×1 at 0.4181 0.1648 0.9307
O ×1 at 0.5373 0.7360 0.8105
O ×1 at 0.9263 0.6945 0.9176
O ×1 at 0.8290 0.0913 0.8880
O ×1 at 0.3032 0.6083 0.8734
Volume 253.6 Å³ per formula unit, formation energy -4730 kJ/mol

Li5Mn2C2P2O14
Space group P-1 (No. 2), 50 atoms in the conventional cell
Cell: a = 6.268 Å, b = 9.568 Å, c = 9.921 Å, α = 61.77 °, β = 85.20 °, γ = 83.34 °
Li ×2 at 0.2670 0.8982 0.9485
Li ×2 at 0.0411 0.7439 0.2677
Li ×2 at 0.4968 0.7536 0.3114
Li ×2 at 0.5523 0.7930 0.7699
Li ×2 at 0.0629 0.7684 0.7469
Mn ×2 at 0.7725 0.6527 0.0709
Mn ×2 at 0.7472 0.6481 0.5864
P ×2 at 0.2657 0.5923 0.0595
P ×2 at 0.2539 0.5772 0.5734
C ×2 at 0.7426 0.9357 0.3944
C ×2 at 0.7661 0.9605 0.8786
O ×2 at 0.7422 0.9180 0.0224
O ×2 at 0.7165 0.9083 0.5310
O ×2 at 0.2507 0.8937 0.2202
O ×2 at 0.7828 0.8079 0.3720
O ×2 at 0.2701 0.9281 0.7240
O ×2 at 0.8058 0.8486 0.8383
O ×2 at 0.0865 0.6861 0.1051
O ×2 at 0.4540 0.6970 0.0021
O ×2 at 0.0511 0.6560 0.6196
O ×2 at 0.4416 0.6819 0.5367
O ×2 at 0.6876 0.5882 0.2975
O ×2 at 0.2091 0.5666 0.4287
O ×2 at 0.6770 0.5719 0.8001
O ×2 at 0.1950 0.5691 0.9285
Volume 260.2 Å³ per formula unit, formation energy -5496 kJ/mol

Li3MnCPO7
Space group P2_1/c (No. 14), 52 atoms in the conventional cell
Cell: a = 9.572 Å, b = 6.352 Å, c = 9.439 Å, β = 116.59 °
Li ×4 at 0.8866 0.2628 0.3033
Li ×4 at 0.7133 0.0166 0.4810
Li ×4 at 0.6285 0.7483 0.6769
Mn ×4 at 0.7494 0.5170 0.5014
P ×4 at 0.5914 0.2405 0.6883
C ×4 at 0.9519 0.7721 0.3680
O ×4 at 0.9350 0.6841 0.7292
O ×4 at 0.9075 0.2634 0.5200
O ×4 at 0.8366 0.7634 0.4006
O ×4 at 0.6900 0.0534 0.6829
O ×4 at 0.6812 0.4366 0.6800
O ×4 at 0.5772 0.7617 0.4421
O ×4 at 0.5878 0.2628 0.3503
Volume 128.3 Å³ per formula unit, formation energy -2917 kJ/mol

Li12MnV3C4P4O28
Space group Pm (No. 6), 52 atoms in the conventional cell
Cell: a = 8.412 Å, b = 6.473 Å, c = 9.770 Å, β = 96.43 °
Li ×1 at 0.8948 0.5000 0.4012
Li ×1 at 0.8984 0.5000 0.9013
Li ×2 at 0.7248 0.7271 0.1347
Li ×2 at 0.7275 0.7264 0.6333
Li ×2 at 0.2753 0.2292 0.3660
Li ×2 at 0.2726 0.2263 0.8665
Li ×1 at 0.1032 0.0000 0.0991
Li ×1 at 0.1037 0.0000 0.5974
Mn ×1 at 0.3373 0.5000 0.6109
V ×1 at 0.6729 0.0000 0.3944
V ×1 at 0.6734 0.0000 0.8960
V ×1 at 0.3262 0.5000 0.1036
P ×1 at 0.5908 0.5000 0.3634
P ×1 at 0.5939 0.5000 0.8690
P ×1 at 0.4082 0.0000 0.1338
P ×1 at 0.4088 0.0000 0.6328
C ×1 at 0.9611 0.0000 0.3329
C ×1 at 0.9612 0.0000 0.8328
C ×1 at 0.0388 0.5000 0.1673
C ×1 at 0.0358 0.5000 0.6670
O ×1 at 0.9307 0.0000 0.4586
O ×1 at 0.8961 0.5000 0.2007
O ×1 at 0.9321 0.0000 0.9588
O ×1 at 0.8392 0.0000 0.2398
O ×1 at 0.8925 0.5000 0.7011
O ×1 at 0.8385 0.0000 0.7405
O ×2 at 0.6953 0.6841 0.4177
O ×2 at 0.6969 0.6845 0.9239
O ×1 at 0.5724 0.0000 0.0830
O ×1 at 0.5690 0.5000 0.2042
O ×1 at 0.5730 0.0000 0.5820
O ×1 at 0.5757 0.5000 0.7099
O ×1 at 0.4305 0.0000 0.2929
O ×1 at 0.4266 0.5000 0.4141
O ×1 at 0.4310 0.0000 0.7921
O ×1 at 0.4269 0.5000 0.9150
O ×2 at 0.3034 0.8160 0.0797
O ×2 at 0.3042 0.1845 0.5790
O ×1 at 0.1613 0.5000 0.2597
O ×1 at 0.1041 0.0000 0.3003
O ×1 at 0.1567 0.5000 0.7613
O ×1 at 0.0684 0.5000 0.0414
O ×1 at 0.1038 0.0000 0.7991
O ×1 at 0.0630 0.5000 0.5414
Volume 528.6 Å³ per formula unit, formation energy -11670 kJ/mol

* * *

# Relaxed crystal structures (±1.2 kcal/mol per atom)

Li3MnSiCO7
Space group P2_1/m (No. 11), 26 atoms in the conventional cell
Cell: a = 4.946 Å, b = 6.193 Å, c = 8.390 Å, β = 94.07 °
Li ×2 at 0.2780 0.2500 0.8840; neighbours 4 O at 1.86–2.06 Å
Li ×4 at 0.7578 0.0286 0.7220; neighbours 5 O at 2.04–2.39 Å
Mn ×2 at 0.6916 0.2500 0.3307; neighbours 6 O at 1.88–2.39 Å
Si ×2 at 0.2188 0.2500 0.5775; neighbours 4 O at 1.61–1.63 Å
C ×2 at 0.2088 0.7500 0.9667; neighbours 3 O at 1.27–1.30 Å
O ×2 at 0.8843 0.2500 0.8948; neighbours 1 C at 1.28 Å, 3 Li at 1.96–2.06 Å
O ×2 at 0.4603 0.7500 0.9459; neighbours 1 C at 1.27 Å, 1 Li at 1.86 Å, 1 Mn at 2.39 Å
O ×2 at 0.0412 0.7500 0.8394; neighbours 1 C at 1.30 Å, 1 Mn at 2.01 Å, 2 Li at 2.39 Å
O ×2 at 0.8905 0.2500 0.5598; neighbours 1 Si at 1.62 Å, 2 Li at 2.07 Å, 1 Mn at 2.10 Å
O ×2 at 0.6711 0.7500 0.5987; neighbours 1 Si at 1.61 Å, 1 Mn at 1.93 Å, 2 Li at 2.04 Å
O ×4 at 0.3343 0.0518 0.6916; neighbours 1 Si at 1.63 Å, 1 Mn at 1.88 Å, 2 Li at 2.06–2.10 Å
Volume 128.2 Å³ per formula unit, formation energy -707 kcal/mol

Li2MnSiCO7
Space group P2_1/m (No. 11), 24 atoms in the conventional cell
Cell: a = 4.940 Å, b = 6.222 Å, c = 8.165 Å, β = 93.89 °
Li ×4 at 0.7285 0.4906 0.2558; neighbours 6 O at 1.95–2.46 Å
Mn ×2 at 0.3034 0.7500 0.1650; neighbours 6 O at 1.85–1.97 Å, 1 C at 2.38 Å
Si ×2 at 0.2169 0.2500 0.0777; neighbours 4 O at 1.61–1.64 Å
C ×2 at 0.2230 0.7500 0.4493; neighbours 3 O at 1.24–1.31 Å, 1 Mn at 2.38 Å
O ×2 at 0.8206 0.2500 0.4031; neighbours 1 C at 1.24 Å, 2 Li at 1.95 Å
O ×2 at 0.4619 0.7500 0.3922; neighbours 1 C at 1.30 Å, 1 Mn at 1.96 Å, 2 Li at 2.40 Å
O ×2 at 0.0306 0.7500 0.3305; neighbours 1 C at 1.31 Å, 1 Mn at 1.97 Å, 2 Li at 2.25 Å
O ×2 at 0.6571 0.7500 0.1013; neighbours 1 Si at 1.63 Å, 1 Mn at 1.86 Å, 2 Li at 2.06 Å
O ×2 at 0.8862 0.2500 0.0423; neighbours 1 Si at 1.64 Å, 1 Mn at 1.88 Å, 2 Li at 2.46 Å
O ×4 at 0.3224 0.0452 0.1842; neighbours 1 Si at 1.61 Å, 1 Mn at 1.85 Å, 1 Li at 2.06 Å
Volume 125.2 Å³ per formula unit, formation energy -613 kcal/mol

LiC6N4
Space group P2/c (No. 13), 22 atoms in the conventional cell
Cell: a = 5.453 Å, b = 5.372 Å, c = 11.827 Å, β = 108.40 °
Li ×2 at 0.0000 0.6790 0.2500; neighbours 4 N at 2.00 Å
C ×4 at 0.3805 0.2707 0.3970; neighbours 1 N at 1.16 Å, 1 C at 1.41 Å
C ×4 at 0.6937 0.9587 0.3954; neighbours 1 N at 1.16 Å, 1 C at 1.40 Å
C ×4 at 0.5191 0.0571 0.4491; neighbours 3 C at 1.40–1.42 Å
N ×4 at 0.2652 0.4467 0.3537; neighbours 1 C at 1.16 Å, 1 Li at 2.01 Å
N ×4 at 0.8361 0.8776 0.3497; neighbours 1 C at 1.16 Å, 1 Li at 2.00 Å
Volume 164.3 Å³ per formula unit, formation energy 69 kcal/mol